Crystal structures of NaH6CNSO3 (computed, ±8 kJ/mol)

A) R-3, 140.4 Å³ per formula unit, relative energy 0.0 kJ/mol
   Na: 5 O at 2.35–2.44 Å, 1 S at 2.98 Å
   H: 1 O at 0.97 Å
   C: 2 N at 1.35 Å, 1 S at 1.73 Å
   S: 1 C at 1.73 Å, 1 Na at 2.98 Å
   N: 2 C at 1.35 Å
   O: 2 H at 0.97 Å, 1 to 2 Na at 2.35–2.44 Å

B) P1, 134.5 Å³ per formula unit, relative energy 355.7 kJ/mol
   Na: 4 O at 2.19–2.43 Å, 1 to 2 S at 2.87–3.50 Å
   H: 0 to 1 S at 1.36–1.38 Å, 0 to 1 N at 1.03–1.05 Å, 0 to 1 O at 0.96–1.03 Å
   C: 2 N at 1.33–1.47 Å, 1 S at 1.74–1.77 Å
   S: 1 H at 1.36–1.38 Å, 1 C at 1.74–1.77 Å, 1 to 2 Na at 2.87–3.50 Å
   N: 1 H at 1.03–1.05 Å, 2 C at 1.33–1.47 Å
   O: 0 to 1 O at 1.52 Å, 1 to 2 Na at 2.19–2.43 Å, 0 to 2 H at 0.96–1.03 Å

* * *

Crystal structures of NaH2CSO4F3 (±7 meV/atom)

a) P2_1/c, 160.9 Å³ per formula unit, relative energy 494 meV/atom
   Na: 6 O at 2.28–2.56 Å
   C: 3 F at 1.32 Å, 1 S at 1.84 Å
   S: 3 O at 1.43–1.53 Å, 1 C at 1.84 Å
   O: 0 to 1 O at 1.51 Å, 1 to 2 Na at 2.28–2.56 Å, 0 to 1 S at 1.43–1.53 Å
   F: 1 C at 1.32 Å

b) Pnma, 146.8 Å³ per formula unit, relative energy 0 meV/atom
   Na: 6 O at 2.32–2.41 Å
   H: 1 O at 0.97 Å
   C: 3 F at 1.33 Å, 1 S at 1.83 Å
   S: 3 O at 1.44 Å, 1 C at 1.83 Å
   O: 0 to 2 H at 0.97 Å, 0 to 2 Na at 2.32–2.41 Å, 0 to 1 S at 1.44 Å
   F: 1 C at 1.33 Å

* * *

Crystal structures of FeH5CPO4 (±1.9 kcal/mol)

a) Pc, 116.9 Å³ per formula unit, energy above the lowest 0.0 kcal/mol; a = 8.636 Å, b = 5.677 Å, c = 9.541 Å, β = 90.0 °
   Fe: 6 O at 2.03–2.32 Å
   P: 3 O at 1.51–1.55 Å, 1 C at 1.78 Å
   H: 0 to 1 C at 1.09 Å, 0 to 1 O at 0.97 Å
   C: 3 H at 1.09 Å, 1 P at 1.78 Å
   O: 0 to 2 H at 0.97 Å, 1 to 2 Fe at 2.03–2.32 Å, 0 to 1 P at 1.51–1.55 Å
b) P1, 117.1 Å³ per formula unit, energy above the lowest 0.0 kcal/mol; a = 4.766 Å, b = 5.682 Å, c = 8.645 Å, α = 90.2 °, β = 90.0 °, γ = 90.5 °
   Fe: 6 O at 2.03–2.34 Å
   P: 3 O at 1.51–1.55 Å, 1 C at 1.78 Å
   H: 0 to 1 C at 1.09 Å, 0 to 1 O at 0.97 Å
   C: 3 H at 1.09 Å, 1 P at 1.78 Å
   O: 0 to 2 H at 0.97 Å, 1 to 2 Fe at 2.03–2.34 Å, 0 to 1 P at 1.51–1.55 Å
c) P2_1, 117.1 Å³ per formula unit, energy above the lowest 0.0 kcal/mol; a = 5.681 Å, b = 4.767 Å, c = 8.651 Å, β = 90.2 °
   Fe: 6 O at 2.03–2.33 Å
   P: 3 O at 1.51–1.55 Å, 1 C at 1.78 Å
   H: 0 to 1 O at 0.97 Å, 0 to 1 C at 1.09 Å
   C: 3 H at 1.09 Å, 1 P at 1.78 Å
   O: 0 to 1 P at 1.51–1.55 Å, 1 to 2 Fe at 2.03–2.33 Å, 0 to 2 H at 0.97 Å